# Crystal structures (calculated, ±1.2 kcal/mol per atom)

### BaSrBiSbO6
Space group R3 (No. 146), 30 atoms in the conventional cell
Cell: a = 6.015 Å, c = 14.365 Å
Ba ×3; neighbours 12 O at 2.66–3.36 Å
Sr ×3; neighbours 9 O at 2.55–3.19 Å
Bi ×3; neighbours 6 O at 2.28–2.34 Å
Sb ×3; neighbours 6 O at 1.98 Å
O ×9; neighbours 1 Sb at 1.98 Å, 1 Bi at 2.34 Å, 1 Sr at 2.55 Å, 2 Ba at 2.96–3.04 Å
O ×9; neighbours 1 Sb at 2.00 Å, 1 Bi at 2.28 Å, 2 Ba at 2.66–3.36 Å, 2 Sr at 2.77–3.19 Å
Volume 150.1 Å³ per formula unit, formation energy -523 kcal/mol

---

### MgLaS3
Space group C2/m (No. 12), 20 atoms in the conventional cell
Cell: a = 8.356 Å, b = 11.211 Å, c = 4.963 Å, β = 102.40 °
La ×4; neighbours 8 S at 2.95–3.03 Å
Mg ×4; neighbours 6 S at 2.43–2.99 Å
S ×8; neighbours 2 Mg at 2.43–2.99 Å, 3 La at 2.96–3.03 Å
S ×4; neighbours 1 S at 2.09 Å, 2 Mg at 2.66 Å, 2 La at 2.95–2.98 Å
Volume 113.5 Å³ per formula unit, formation energy -191 kcal/mol

---

### Nd3Er
Space group P6_3/mmc (No. 194), 8 atoms in the conventional cell
Cell: a = 7.223 Å, c = 5.775 Å
Nd ×6; neighbours 4 Er at 3.55–3.61 Å, 8 Nd at 3.57–3.65 Å
Er ×2; neighbours 12 Nd at 3.55–3.61 Å
Volume 130.5 Å³ per formula unit, formation energy 1 kcal/mol

---

### Mg14CoBiO16
Space group P4/mmm (No. 123), 32 atoms in the conventional cell
Cell: a = 8.565 Å, c = 4.307 Å
Mg ×2; neighbours 6 O at 2.00–2.15 Å
Mg ×4; neighbours 6 O at 2.08–2.20 Å
Mg ×4; neighbours 6 O at 2.00–2.29 Å
Mg ×4; neighbours 6 O at 2.04–2.25 Å
Co ×1; neighbours 6 O at 2.15–2.23 Å
Bi ×1; neighbours 6 O at 2.15–2.28 Å
O ×4; neighbours 5 Mg at 2.04–2.16 Å, 1 Co at 2.23 Å
O ×4; neighbours 5 Mg at 2.00–2.25 Å, 1 Bi at 2.28 Å
O ×4; neighbours 6 Mg at 2.14–2.16 Å
O ×1; neighbours 4 Mg at 2.08 Å, 2 Co at 2.15 Å
O ×2; neighbours 6 Mg at 2.00–2.20 Å
O ×1; neighbours 2 Bi at 2.15 Å, 4 Mg at 2.29 Å
Volume 315.9 Å³ per formula unit, formation energy -1999 kcal/mol

---

### Nb6GaGe
Space group Pm-3 (No. 200), 8 atoms in the conventional cell
Cell: a = 5.134 Å
Nb ×6; neighbours 10 Nb at 2.54–3.14 Å, 2 Ge at 2.86 Å, 2 Ga at 2.88 Å
Ga ×1; neighbours 12 Nb at 2.88 Å
Ge ×1; neighbours 12 Nb at 2.86 Å
Volume 135.3 Å³ per formula unit, formation energy -52 kcal/mol

---

### SbO3
Space group Cm (No. 8), 32 atoms in the conventional cell
Cell: a = 12.446 Å, b = 7.268 Å, c = 7.460 Å, β = 124.91 °
Sb ×4; neighbours 6 O at 1.90–2.04 Å
Sb ×2; neighbours 6 O at 1.90–2.08 Å
Sb ×2; neighbours 6 O at 1.89–2.01 Å
O ×4; neighbours 2 Sb at 2.01–2.04 Å
O ×4; neighbours 2 Sb at 1.90 Å
O ×2; neighbours 2 Sb at 1.91 Å
O ×2; neighbours 2 Sb at 2.00–2.08 Å
O ×4; neighbours 2 Sb at 1.90 Å
O ×4; neighbours 2 Sb at 2.03–2.04 Å
O ×2; neighbours 2 Sb at 2.02 Å
O ×2; neighbours 2 Sb at 1.89–1.92 Å
Volume 69.2 Å³ per formula unit, formation energy -80 kcal/mol

# Crystal structures (±5 kJ/mol per atom)

HoNi10Si2
Space group P4/nmm (No. 129), 26 atoms in the conventional cell, origin choice 2
Cell: a = 8.132 Å, c = 4.640 Å
Ho ×2 at 0.7500 0.7500 0.2211; neighbours 16 Ni at 2.88–3.05 Å, 4 Si at 3.15 Å, 2 Ho at 4.64 Å
Si ×4 at 0.5000 0.0000 0.5000; neighbours 10 Ni at 2.30–2.51 Å, 2 Ho at 3.15 Å
Ni ×4 at 0.5000 0.5000 0.0000; neighbours 2 Si at 2.32 Å, 8 Ni at 2.40–2.46 Å, 2 Ho at 3.05 Å
Ni ×8 at 0.1037 0.7500 0.2379; neighbours 11 Ni at 2.38–2.96 Å, 2 Si at 2.51 Å, 1 Ho at 2.88 Å
Ni ×8 at 0.5271 0.7500 0.7287; neighbours 2 Si at 2.30 Å, 8 Ni at 2.40–2.59 Å, 2 Ho at 2.92–2.97 Å
Volume 153.4 Å³ per formula unit, formation energy -541 kJ/mol

ZnCeSbO
Space group P4/nmm (No. 129), 8 atoms in the conventional cell, origin choice 2
Cell: a = 4.180 Å, c = 9.392 Å
Ce ×2 at 0.2500 0.2500 0.3798; neighbours 4 O at 2.38 Å, 5 Sb at 3.49–4.11 Å
Zn ×2 at 0.2500 0.7500 0.0000; neighbours 4 Sb at 2.70 Å, 4 Zn at 2.96 Å
Sb ×2 at 0.7500 0.7500 0.1824; neighbours 4 Zn at 2.70 Å, 5 Ce at 3.49–4.11 Å
O ×2 at 0.7500 0.2500 0.5000; neighbours 4 Ce at 2.38 Å
Volume 82.0 Å³ per formula unit, formation energy -751 kJ/mol

EuGdTi2O7
Space group Imma (No. 74), 44 atoms in the conventional cell
Cell: a = 7.166 Å, b = 7.180 Å, c = 10.144 Å
Eu ×4 at 0.2500 0.2500 0.7500; neighbours 8 O at 2.20–2.51 Å
Gd ×4 at 0.0000 0.0000 0.0000; neighbours 8 O at 2.19–2.50 Å
Ti ×4 at 0.7500 0.7500 0.7500; neighbours 6 O at 1.96 Å
Ti ×4 at 0.0000 0.0000 0.5000; neighbours 6 O at 1.96 Å
O ×4 at 0.5000 0.7500 0.3759; neighbours 2 Gd at 2.19 Å, 2 Eu at 2.20 Å
O ×4 at 0.5000 0.7500 0.6719; neighbours 2 Ti at 1.96 Å, 2 Gd at 2.50 Å
O ×4 at 0.0000 0.2500 0.5774; neighbours 2 Ti at 1.96 Å, 2 Eu at 2.50 Å
O ×16 at 0.2032 0.0477 0.3753; neighbours 2 Ti at 1.96 Å, 1 Gd at 2.50 Å, 1 Eu at 2.51 Å
Volume 130.5 Å³ per formula unit, formation energy -3751 kJ/mol

Li4Mn3FeB4O12
Space group P1 (No. 1), 24 atoms in the conventional cell
Cell: a = 5.108 Å, b = 5.170 Å, c = 10.738 Å, α = 76.30 °, β = 78.51 °, γ = 60.69 °
Li ×1 at 0.3914 0.5393 0.8417; neighbours 4 O at 1.89–2.03 Å
Li ×1 at 0.1047 0.9636 0.6626; neighbours 4 O at 1.89–2.02 Å
Li ×1 at 0.8977 0.0357 0.3363; neighbours 4 O at 1.89–2.01 Å
Li ×1 at 0.6099 0.4584 0.1585; neighbours 4 O at 1.91–2.02 Å
Mn ×1 at 0.7158 0.8747 0.8812; neighbours 5 O at 2.06–2.30 Å
Mn ×1 at 0.7790 0.6305 0.6201; neighbours 5 O at 2.06–2.31 Å
Mn ×1 at 0.2215 0.3669 0.3802; neighbours 5 O at 2.06–2.34 Å
Fe ×1 at 0.2823 0.1340 0.1206; neighbours 5 O at 1.98–2.28 Å
B ×1 at 0.0548 0.2100 0.8722; neighbours 3 O at 1.37–1.39 Å
B ×1 at 0.4410 0.2935 0.6313; neighbours 3 O at 1.37–1.39 Å
B ×1 at 0.5591 0.7062 0.3674; neighbours 3 O at 1.37–1.39 Å
B ×1 at 0.9436 0.7909 0.1289; neighbours 3 O at 1.36–1.39 Å
O ×1 at 0.7953 0.4711 0.8399; neighbours 1 B at 1.38 Å, 1 Li at 1.91 Å, 2 Mn at 2.06–2.31 Å
O ×1 at 0.2839 0.2261 0.9161; neighbours 1 B at 1.39 Å, 1 Li at 1.91 Å, 1 Mn at 2.09 Å, 1 Fe at 2.13 Å
O ×1 at 0.0958 0.9388 0.8537; neighbours 1 B at 1.37 Å, 2 Li at 1.89–2.02 Å, 1 Mn at 2.08 Å
O ×1 at 0.7011 0.0324 0.6628; neighbours 1 B at 1.38 Å, 1 Li at 1.91 Å, 2 Mn at 2.06–2.30 Å
O ×1 at 0.4002 0.5649 0.6490; neighbours 1 B at 1.37 Å, 2 Li at 1.89–2.03 Å, 1 Mn at 2.08 Å
O ×1 at 0.2127 0.2765 0.5871; neighbours 1 B at 1.39 Å, 1 Li at 1.91 Å, 2 Mn at 2.10–2.16 Å
O ×1 at 0.7882 0.7219 0.4117; neighbours 1 B at 1.39 Å, 1 Li at 1.92 Å, 2 Mn at 2.10–2.17 Å
O ×1 at 0.5985 0.4348 0.3498; neighbours 1 B at 1.37 Å, 2 Li at 1.89–2.02 Å, 1 Mn at 2.07 Å
O ×1 at 0.2988 0.9673 0.3366; neighbours 1 B at 1.38 Å, 1 Li at 1.90 Å, 1 Mn at 2.06 Å, 1 Fe at 2.28 Å
O ×1 at 0.9157 0.0572 0.1456; neighbours 1 B at 1.36 Å, 2 Li at 1.91–2.01 Å, 1 Fe at 2.05 Å
O ×1 at 0.7057 0.7818 0.0891; neighbours 1 B at 1.39 Å, 1 Li at 1.91 Å, 1 Fe at 2.06 Å, 1 Mn at 2.16 Å
O ×1 at 0.2033 0.5238 0.1577; neighbours 1 B at 1.39 Å, 1 Li at 1.94 Å, 1 Fe at 1.98 Å, 1 Mn at 2.34 Å
Volume 239.1 Å³ per formula unit, formation energy -5615 kJ/mol

Na2FeCPO7
Space group P-1 (No. 2), 48 atoms in the conventional cell
Cell: a = 8.245 Å, b = 8.266 Å, c = 10.105 Å, α = 107.35 °, β = 109.07 °, γ = 101.69 °
Na ×2 at 0.4761 0.7133 0.9415; neighbours 5 O at 2.31–2.63 Å
Na ×2 at 0.8995 0.1731 0.9016; neighbours 7 O at 2.29–3.04 Å
Na ×2 at 0.7255 0.7427 0.7255; neighbours 7 O at 2.22–2.72 Å
Na ×2 at 0.0086 0.4672 0.7273; neighbours 7 O at 2.25–2.79 Å
Fe ×2 at 0.5595 0.3047 0.6594; neighbours 6 O at 1.89–2.09 Å
Fe ×2 at 0.0700 0.8197 0.6547; neighbours 6 O at 1.91–2.10 Å
P ×2 at 0.3066 0.5540 0.5786; neighbours 4 O at 1.53 Å
P ×2 at 0.7987 0.0466 0.5688; neighbours 4 O at 1.51–1.54 Å
C ×2 at 0.7666 0.4965 0.9318; neighbours 3 O at 1.25–1.30 Å
C ×2 at 0.2221 0.9830 0.9321; neighbours 3 O at 1.26–1.31 Å
O ×2 at 0.7056 0.9263 0.9266; neighbours 1 C at 1.26 Å, 3 Na at 2.22–2.46 Å
O ×2 at 0.1325 0.4053 0.9322; neighbours 1 C at 1.25 Å, 2 Na at 2.25–2.29 Å
O ×2 at 0.6297 0.3537 0.8897; neighbours 1 C at 1.30 Å, 1 Fe at 2.09 Å, 2 Na at 2.31–2.91 Å
O ×2 at 0.0846 0.8336 0.8693; neighbours 1 C at 1.31 Å, 1 Fe at 2.10 Å, 3 Na at 2.29–2.77 Å
O ×2 at 0.7885 0.5272 0.8185; neighbours 1 C at 1.30 Å, 1 Fe at 2.09 Å, 3 Na at 2.32–3.04 Å
O ×2 at 0.2775 0.0288 0.8390; neighbours 1 C at 1.29 Å, 1 Fe at 2.05 Å, 1 Na at 2.46 Å
O ×2 at 0.9059 0.9653 0.6714; neighbours 1 P at 1.54 Å, 1 Fe at 2.00 Å, 2 Na at 2.43–2.47 Å
O ×2 at 0.2279 0.6645 0.6772; neighbours 1 P at 1.54 Å, 1 Fe at 2.01 Å, 2 Na at 2.47–2.63 Å
O ×2 at 0.4285 0.4848 0.6830; neighbours 1 P at 1.53 Å, 1 Fe at 2.01 Å, 2 Na at 2.57–2.72 Å
O ×2 at 0.7280 0.1656 0.6679; neighbours 1 P at 1.53 Å, 1 Fe at 1.97 Å, 2 Na at 2.30–2.79 Å
O ×2 at 0.8491 0.5974 0.5643; neighbours 1 P at 1.54 Å, 1 Fe at 2.02 Å, 2 Na at 2.36–2.41 Å
O ×2 at 0.3499 0.0995 0.5771; neighbours 1 P at 1.51 Å, 1 Fe at 1.89 Å
O ×2 at 0.9264 0.1708 0.5304; neighbours 1 P at 1.54 Å, 1 Fe at 1.91 Å, 1 Na at 2.44 Å
O ×2 at 0.4244 0.6685 0.5268; neighbours 1 P at 1.54 Å, 1 Fe at 2.00 Å, 1 Na at 2.44 Å
Volume 146.5 Å³ per formula unit, formation energy -2459 kJ/mol

Lu2FeGa8
Space group P4/mmm (No. 123), 11 atoms in the conventional cell
Cell: a = 4.152 Å, c = 10.898 Å
Lu ×2 at 0.0000 0.0000 0.6926; neighbours 12 Ga at 2.93–2.95 Å, 1 Fe at 3.35 Å, 5 Lu at 4.15–4.20 Å
Ga ×4 at 0.5000 0.0000 0.8820; neighbours 2 Fe at 2.44 Å, 7 Ga at 2.57–2.94 Å, 2 Lu at 2.93 Å
Ga ×2 at 0.5000 0.0000 0.5000; neighbours 8 Ga at 2.94–2.95 Å, 4 Lu at 2.95 Å
Ga ×2 at 0.5000 0.5000 0.6929; neighbours 8 Ga at 2.93–2.95 Å, 4 Lu at 2.94 Å
Fe ×1 at 0.0000 0.0000 0.0000; neighbours 8 Ga at 2.44 Å, 2 Lu at 3.35 Å
Volume 187.9 Å³ per formula unit, formation energy -496 kJ/mol

Li6Mn11O2F24
Space group P1 (No. 1), 43 atoms in the conventional cell
Cell: a = 8.199 Å, b = 8.256 Å, c = 8.718 Å, α = 74.61 °, β = 69.25 °, γ = 86.75 °
Li ×1 at 0.1313 0.3956 0.7603; neighbours 1 O at 1.88 Å, 3 F at 1.89–2.00 Å
Li ×1 at 0.2203 0.0685 0.5427; neighbours 4 F at 1.83–2.02 Å
Li ×1 at 0.7320 0.3509 0.0815; neighbours 4 F at 1.83–2.02 Å
Li ×1 at 0.2837 0.6548 0.9091; neighbours 4 F at 1.81–1.92 Å
Li ×1 at 0.7772 0.9459 0.4533; neighbours 4 F at 1.84–1.89 Å
Li ×1 at 0.8775 0.5844 0.2480; neighbours 4 F at 1.84–2.04 Å
Mn ×1 at 0.1180 0.2606 0.1567; neighbours 1 O at 2.03 Å, 5 F at 2.08–2.53 Å
Mn ×1 at 0.1855 0.8318 0.2849; neighbours 1 O at 2.05 Å, 5 F at 2.06–2.43 Å
Mn ×1 at 0.9964 0.0102 0.0081; neighbours 1 O at 1.98 Å, 5 F at 2.13–2.22 Å
Mn ×1 at 0.3060 0.4770 0.2978; neighbours 1 O at 2.04 Å, 5 F at 2.06–2.26 Å
Mn ×1 at 0.4235 0.6992 0.5010; neighbours 5 F at 2.05–2.39 Å, 1 O at 2.07 Å
Mn ×1 at 0.3780 0.0871 0.8720; neighbours 1 O at 2.02 Å, 5 F at 2.09–2.21 Å
Mn ×1 at 0.5861 0.9020 0.1347; neighbours 1 O at 2.02 Å, 5 F at 2.10–2.24 Å
Mn ×1 at 0.5717 0.3007 0.4861; neighbours 6 F at 2.01–2.30 Å
Mn ×1 at 0.7067 0.5427 0.6902; neighbours 6 F at 2.07–2.19 Å
Mn ×1 at 0.8066 0.1606 0.7337; neighbours 6 F at 2.03–2.26 Å
Mn ×1 at 0.9219 0.7438 0.8105; neighbours 5 F at 1.99–2.19 Å
O ×1 at 0.1543 0.2108 0.9316; neighbours 1 Li at 1.88 Å, 3 Mn at 1.98–2.03 Å
O ×1 at 0.4118 0.7071 0.2664; neighbours 4 Mn at 2.02–2.07 Å
F ×1 at 0.9852 0.9940 0.2616; neighbours 1 Li at 1.89 Å, 3 Mn at 2.09–2.32 Å
F ×1 at 0.0589 0.6100 0.3187; neighbours 1 Li at 1.84 Å, 2 Mn at 2.06–2.22 Å
F ×1 at 0.1257 0.6022 0.8158; neighbours 2 Li at 1.88 Å, 1 Mn at 1.99 Å
F ×1 at 0.1611 0.2412 0.3864; neighbours 1 Li at 1.87 Å, 2 Mn at 2.12–2.15 Å
F ×1 at 0.2086 0.8590 0.5122; neighbours 1 Li at 1.83 Å, 2 Mn at 2.13 Å
F ×1 at 0.2921 0.4660 0.0689; neighbours 1 Li at 1.81 Å, 2 Mn at 2.06 Å
F ×1 at 0.3590 0.0529 0.1335; neighbours 4 Mn at 2.17–2.53 Å
F ×1 at 0.3302 0.4394 0.5550; neighbours 1 Li at 1.91 Å, 3 Mn at 2.19–2.26 Å
F ×1 at 0.2186 0.8517 0.9919; neighbours 1 Li at 1.92 Å, 3 Mn at 2.17–2.43 Å
F ×1 at 0.3963 0.0953 0.6243; neighbours 1 Li at 1.87 Å, 2 Mn at 2.09 Å
F ×1 at 0.4797 0.6726 0.7171; neighbours 1 Li at 1.84 Å, 2 Mn at 2.05–2.07 Å
F ×1 at 0.5303 0.3303 0.2661; neighbours 1 Li at 1.83 Å, 2 Mn at 2.01–2.12 Å
F ×1 at 0.6185 0.8990 0.3640; neighbours 1 Li at 1.84 Å, 2 Mn at 2.10–2.15 Å
F ×1 at 0.7601 0.1343 0.0109; neighbours 1 Li at 2.02 Å, 3 Mn at 2.13–2.26 Å
F ×1 at 0.5746 0.2990 0.7490; neighbours 4 Mn at 2.14–2.30 Å
F ×1 at 0.6812 0.5402 0.4533; neighbours 1 Li at 1.90 Å, 3 Mn at 2.13–2.39 Å
F ×1 at 0.6196 0.9573 0.8711; neighbours 3 Mn at 2.13–2.20 Å
F ×1 at 0.8454 0.7835 0.0652; neighbours 1 Li at 2.04 Å, 3 Mn at 2.15–2.24 Å
F ×1 at 0.7323 0.5503 0.9176; neighbours 1 Li at 1.87 Å, 2 Mn at 2.07 Å
F ×1 at 0.7693 0.1426 0.5174; neighbours 1 Li at 1.84 Å, 2 Mn at 2.06 Å
F ×1 at 0.8472 0.7731 0.6024; neighbours 1 Li at 1.87 Å, 2 Mn at 2.06–2.09 Å
F ×1 at 0.8864 0.3868 0.1856; neighbours 2 Li at 1.84–1.87 Å, 1 Mn at 2.08 Å
F ×1 at 0.9252 0.3865 0.6897; neighbours 1 Li at 2.00 Å, 2 Mn at 2.03–2.15 Å
F ×1 at 0.0058 0.9990 0.7539; neighbours 1 Li at 2.02 Å, 3 Mn at 2.08–2.22 Å
Volume 531.6 Å³ per formula unit, formation energy -11977 kJ/mol

PmPt2Cd
Space group Fm-3m (No. 225), 16 atoms in the conventional cell
Cell: a = 6.771 Å
Pm ×4 at 0.5000 0.0000 0.5000; neighbours 8 Pt at 2.93 Å, 6 Cd at 3.39 Å, 12 Pm at 4.79 Å
Cd ×4 at 0.5000 0.5000 0.5000; neighbours 8 Pt at 2.93 Å, 6 Pm at 3.39 Å
Pt ×8 at 0.2500 0.2500 0.2500; neighbours 4 Cd at 2.93 Å, 4 Pm at 2.93 Å, 6 Pt at 3.39 Å
Volume 77.6 Å³ per formula unit, formation energy -287 kJ/mol